# Polymorphs of YIr2Si2 (calculated, ±7 meV/atom)

1) I4/mmm, 80.7 Å³ per formula unit, relative energy 0 meV/atom; a = 4.042 Å, c = 9.877 Å
   Y (0.000, 0.000, 0.000): 10 Si at 3.10–3.74 Å, 8 Ir at 3.19 Å, 4 Y at 4.04 Å
   Si (0.000, 0.000, 0.622): 4 Ir at 2.39 Å, 1 Si at 2.40 Å, 5 Y at 3.10–3.74 Å
   Ir (0.500, 0.000, 0.750): 4 Si at 2.39 Å, 4 Ir at 2.86 Å, 4 Y at 3.19 Å
2) P4/nmm, 81.7 Å³ per formula unit, relative energy 40 meV/atom; a = 4.091 Å, c = 9.763 Å; origin choice 2
   Y (0.250, 0.250, 0.254): 9 Ir at 3.11–3.65 Å, 8 Si at 3.13–3.15 Å, 4 Y at 4.09 Å
   Si (0.250, 0.750, 0.500): 4 Ir at 2.40 Å, 4 Y at 3.15 Å
   Si (0.750, 0.750, 0.131): 5 Ir at 2.35–2.41 Å, 4 Y at 3.13 Å
   Ir (0.750, 0.750, 0.372): 5 Si at 2.35–2.40 Å, 5 Y at 3.11–3.65 Å
   Ir (0.250, 0.750, 0.000): 4 Si at 2.41 Å, 4 Ir at 2.89 Å, 4 Y at 3.22 Å
3) I4/mmm, 84.3 Å³ per formula unit, relative energy 243 meV/atom; a = 4.122 Å, c = 9.917 Å
   Y (0.000, 0.000, 0.000): 10 Ir at 3.19–3.67 Å, 8 Si at 3.22 Å, 4 Y at 4.12 Å
   Si (0.000, 0.500, 0.250): 4 Ir at 2.38 Å, 4 Y at 3.22 Å
   Ir (0.500, 0.500, 0.130): 4 Si at 2.38 Å, 1 Ir at 2.57 Å, 5 Y at 3.19–3.67 Å

# ZIr2Zn, Z = Ti, Zr and Hf, space group Fm-3m (No. 225) (±0.05 eV/atom)

compound  a (Å)  Z–Ir distance (Å)  energy of formation (eV/atom)
TiIr2Zn   6.070  2.63               -0.718
ZrIr2Zn   6.279  2.72               -0.689
HfIr2Zn   6.249  2.71               -0.770

# Zn2XIrO6, X = Ti, Cr, Mn and Ni, space group P2_1/c (No. 14) (±3 kJ/mol per atom)

- Zn2TiIrO6: a 5.134 Å, b 5.177 Å, c 9.094 Å, β 124.1 °, energy of formation -1795 kJ/mol
- Zn2CrIrO6: a 5.100 Å, b 5.124 Å, c 9.056 Å, β 124.2 °, energy of formation -1451 kJ/mol
- Zn2MnIrO6: a 5.070 Å, b 5.130 Å, c 8.981 Å, β 124.1 °, energy of formation -1399 kJ/mol
- Zn2NiIrO6: a 5.094 Å, b 5.122 Å, c 9.082 Å, β 123.7 °, energy of formation -1104 kJ/mol

# Crystal structure (±1.2 kcal/mol per atom)

Zr5Ir3
Space group P6_3/mcm (No. 193), 16 atoms in the conventional cell
Cell: a = 8.008 Å, c = 5.481 Å
Zr ×4 at 0.3333 0.6667 0.5000; neighbours 8 Zr at 2.74–3.39 Å, 6 Ir at 2.81 Å
Zr ×6 at 0.7578 0.0000 0.2500; neighbours 5 Ir at 2.79–3.02 Å, 10 Zr at 3.36–3.39 Å
Ir ×6 at 0.3994 0.0000 0.2500; neighbours 9 Zr at 2.79–3.02 Å, 2 Ir at 3.18 Å
Volume 152.2 Å³ per formula unit, formation energy -136 kcal/mol